Crystal structures (calculated, ±0.07 eV/atom)

### Th3Cr
Space group P6_3/mmc (No. 194), 8 atoms in the conventional cell
Cell: a = 6.890 Å, c = 5.540 Å
Th ×6 at 0.3503 0.1751 0.7500; neighbours 14 Th at 3.27–5.01 Å, 4 Cr at 3.35–3.45 Å
Cr ×2 at 0.6667 0.3333 0.2500; neighbours 12 Th at 3.35–3.45 Å
Volume 113.9 Å³ per formula unit, formation energy 0.357 eV/atom
Same arrangement of atoms: Hf3Si, Th3Ta

---

### TiCr2
Space group Fd-3m (No. 227), 24 atoms in the conventional cell, origin choice 2
Cell: a = 6.904 Å
Ti ×8 at 0.6250 0.6250 0.6250; neighbours 12 Cr at 2.86 Å, 4 Ti at 2.99 Å
Cr ×16 at 0.2500 0.0000 0.2500; neighbours 6 Cr at 2.44 Å, 6 Ti at 2.86 Å
Volume 41.1 Å³ per formula unit, formation energy -0.077 eV/atom
Same arrangement of atoms: LaPt2, SmAl2, ErFe2, NbFe2

---

### TiCr2
Space group P6_3/mmc (No. 194), 24 atoms in the conventional cell
Cell: a = 4.888 Å, c = 15.914 Å
Ti ×4 at 0.3333 0.6667 0.8436; neighbours 12 Cr at 2.86 Å, 4 Ti at 2.98 Å
Ti ×4 at 0.0000 0.0000 0.0944; neighbours 12 Cr at 2.84–2.87 Å, 4 Ti at 2.99 Å
Cr ×6 at 0.0000 0.5000 0.5000; neighbours 6 Cr at 2.42–2.44 Å, 6 Ti at 2.86 Å
Cr ×6 at 0.8369 0.1631 0.7500; neighbours 6 Cr at 2.39–2.50 Å, 6 Ti at 2.84–2.86 Å
Cr ×4 at 0.6667 0.3333 0.6239; neighbours 6 Cr at 2.42–2.47 Å, 6 Ti at 2.86 Å
Volume 41.2 Å³ per formula unit, formation energy -0.068 eV/atom
Same arrangement of atoms: TiCo2, ZrCr2, ZrFe2, HfFe2

---

### TiCr
Space group Cmmm (No. 65), 4 atoms in the conventional cell
Cell: a = 3.076 Å, b = 4.448 Å, c = 4.189 Å
Ti ×2 at 0.5000 0.0000 0.0000; neighbours 8 Cr at 2.60–3.05 Å, 6 Ti at 2.70–3.08 Å
Cr ×2 at 0.0000 0.0000 0.5000; neighbours 8 Ti at 2.60–3.05 Å, 6 Cr at 2.70–3.08 Å
Volume 28.7 Å³ per formula unit, formation energy 0.159 eV/atom

---

### CrTl3
Space group P6_3/mmc (No. 194), 8 atoms in the conventional cell
Cell: a = 6.455 Å, c = 5.312 Å
Tl ×6 at 0.8300 0.6600 0.7500; neighbours 8 Tl at 3.16–3.29 Å, 4 Cr at 3.22 Å
Cr ×2 at 0.6667 0.3333 0.2500; neighbours 12 Tl at 3.22 Å
Volume 95.8 Å³ per formula unit, formation energy 0.361 eV/atom
Same arrangement of atoms: NaTl3, CeY3, VAu3, Ac3Nd

---

### VCr
Space group Cmmm (No. 65), 4 atoms in the conventional cell
Cell: a = 2.935 Å, b = 4.198 Å, c = 4.107 Å
V ×2 at 0.5000 0.0000 0.5000; neighbours 8 Cr at 2.52–2.94 Å, 6 V at 2.56–2.93 Å
Cr ×2 at 0.0000 0.0000 0.0000; neighbours 8 V at 2.52–2.94 Å, 6 Cr at 2.56–2.93 Å
Volume 25.3 Å³ per formula unit, formation energy -0.026 eV/atom

Crystal structures (±5 kJ/mol per atom)

V3Cr
Space group Fm-3m (No. 225), 16 atoms in the conventional cell
Cell: a = 5.945 Å
V ×8 at 0.2500 0.2500 0.2500
V ×4 at 0.0000 0.5000 0.0000
Cr ×4 at 0.0000 0.0000 0.0000
Volume 52.5 Å³ per formula unit, formation energy -6 kJ/mol
Same arrangement of atoms: Yb3Os, Fe3Al, V3Mo, CsEu3

---

VCr2W
Space group Imm2 (No. 44), 8 atoms in the conventional cell
Cell: a = 2.982 Å, b = 4.215 Å, c = 8.430 Å
V ×2 at 0.0000 0.0000 0.6287
Cr ×2 at 0.0000 0.5000 0.3775
Cr ×2 at 0.5000 0.5000 0.6215
W ×2 at 0.5000 0.0000 0.3723
Volume 53.0 Å³ per formula unit, formation energy -2 kJ/mol

---

VCrW2
Space group P2/m (No. 10), 4 atoms in the conventional cell
Cell: a = 2.670 Å, b = 4.285 Å, c = 5.088 Å, β = 99.86 °
V ×1 at 0.5000 0.0000 0.0000
Cr ×1 at 0.0000 0.0000 0.5000
W ×2 at 0.7535 0.5000 0.7495
Volume 57.3 Å³ per formula unit, formation energy 3 kJ/mol

---

ZrCrW
Space group Imma (No. 74), 12 atoms in the conventional cell
Cell: a = 5.189 Å, b = 5.287 Å, c = 7.375 Å
Zr ×4 at 0.0000 0.2500 0.1239
Cr ×4 at 0.7500 0.2500 0.7500
W ×4 at 0.5000 0.5000 0.0000
Volume 50.6 Å³ per formula unit, formation energy -19 kJ/mol

---

Yb3Cr
Space group Pm-3m (No. 221), 4 atoms in the conventional cell
Cell: a = 4.974 Å
Yb ×3 at 0.0000 0.5000 0.5000
Cr ×1 at 0.0000 0.0000 0.0000
Volume 123.1 Å³ per formula unit, formation energy 142 kJ/mol
Same arrangement of atoms: Ca3Eu, Sr3Ag, CaTb3, LiTb3

---

Cr3Zn
Space group Fm-3m (No. 225), 16 atoms in the conventional cell
Cell: a = 5.966 Å
Zn ×4 at 0.5000 0.5000 0.0000
Cr ×8 at 0.7500 0.7500 0.2500
Cr ×4 at 0.0000 0.5000 0.0000
Volume 53.1 Å³ per formula unit, formation energy 82 kJ/mol
Same arrangement of atoms: Fe3Cu, K3Tb, YCd3, Sr3W